Crystal structures (calculated, ±0.7 kcal/mol per atom)

WPO5
Space group Pnma (No. 62), 28 atoms in the conventional cell
Cell: a = 11.205 Å, b = 5.278 Å, c = 6.606 Å
P ×4 at 0.6553 0.7500 0.9725; neighbours 4 O at 1.52 Å
W ×4 at 0.4395 0.7500 0.3330; neighbours 6 O at 1.85–1.99 Å
O ×4 at 0.0868 0.7500 0.3281; neighbours 1 P at 1.53 Å, 1 W at 1.96 Å
O ×4 at 0.7881 0.7500 0.0198; neighbours 1 P at 1.52 Å, 1 W at 1.95 Å
O ×8 at 0.8738 0.4878 0.3534; neighbours 1 P at 1.52 Å, 1 W at 1.99 Å
O ×4 at 0.0000 0.5000 0.0000; neighbours 2 W at 1.85 Å
Volume 97.7 Å³ per formula unit, formation energy -368 kcal/mol

---

WP4O12
Space group P-1 (No. 2), 34 atoms in the conventional cell
Cell: a = 7.277 Å, b = 7.330 Å, c = 9.592 Å, α = 108.21 °, β = 99.69 °, γ = 111.05 °
P ×2 at 0.6891 0.9730 0.6894; neighbours 4 O at 1.45–1.61 Å
P ×2 at 0.2651 0.7358 0.4709; neighbours 4 O at 1.48–1.58 Å
P ×2 at 0.2645 0.2920 0.0274; neighbours 4 O at 1.49–1.58 Å
P ×2 at 0.7170 0.4990 0.1891; neighbours 4 O at 1.45–1.61 Å
W ×2 at 0.0556 0.8032 0.7495; neighbours 6 O at 1.97–2.06 Å
O ×2 at 0.3712 0.0036 0.1720; neighbours 1 P at 1.45 Å
O ×2 at 0.7390 0.8911 0.0982; neighbours 1 P at 1.49 Å, 1 W at 2.05 Å
O ×2 at 0.2459 0.8087 0.3351; neighbours 2 P at 1.56–1.60 Å
O ×2 at 0.2073 0.8565 0.6002; neighbours 1 P at 1.50 Å, 1 W at 2.00 Å
O ×2 at 0.5050 0.8042 0.5307; neighbours 2 P at 1.58–1.61 Å
O ×2 at 0.8615 0.9082 0.6736; neighbours 1 P at 1.51 Å, 1 W at 1.98 Å
O ×2 at 0.7359 0.5310 0.0330; neighbours 2 P at 1.58–1.61 Å
O ×2 at 0.8307 0.6912 0.3304; neighbours 1 P at 1.45 Å
O ×2 at 0.1553 0.4995 0.4067; neighbours 1 P at 1.48 Å, 1 W at 2.06 Å
O ×2 at 0.2399 0.6934 0.8326; neighbours 1 P at 1.51 Å, 1 W at 1.97 Å
O ×2 at 0.4731 0.4150 0.1641; neighbours 2 P at 1.56–1.60 Å
O ×2 at 0.0924 0.2455 0.0958; neighbours 1 P at 1.49 Å, 1 W at 2.02 Å
Volume 215.1 Å³ per formula unit, formation energy -878 kcal/mol

---

WP2O8
Space group Pnnm (No. 58), 22 atoms in the conventional cell
Cell: a = 7.047 Å, b = 8.022 Å, c = 5.144 Å
P ×4 at 0.8550 0.2193 0.5000; neighbours 4 O at 1.45–1.57 Å
W ×2 at 0.0000 0.0000 0.0000; neighbours 6 O at 1.89 Å
O ×8 at 0.8464 0.0978 0.7388; neighbours 1 P at 1.57 Å, 1 W at 1.90 Å
O ×4 at 0.5194 0.1724 0.0000; neighbours 1 P at 1.45 Å
O ×4 at 0.1576 0.1904 0.0000; neighbours 1 P at 1.57 Å, 1 W at 1.89 Å
Volume 145.4 Å³ per formula unit, formation energy -550 kcal/mol

---

WP2O7
Space group P2_1/c (No. 14), 40 atoms in the conventional cell
Cell: a = 7.103 Å, b = 8.152 Å, c = 9.112 Å, β = 114.47 °
P ×4 at 0.0508 0.7674 0.4637; neighbours 4 O at 1.50–1.58 Å
P ×4 at 0.5769 0.2725 0.7515; neighbours 4 O at 1.45–1.60 Å
W ×4 at 0.2683 0.0919 0.8909; neighbours 6 O at 1.94–2.15 Å
O ×4 at 0.0301 0.1098 0.6703; neighbours 1 P at 1.50 Å, 1 W at 2.03 Å
O ×4 at 0.7627 0.3572 0.8992; neighbours 2 P at 1.58–1.60 Å
O ×4 at 0.4041 0.2456 0.3100; neighbours 1 P at 1.53 Å, 1 W at 1.95 Å
O ×4 at 0.5178 0.0787 0.1276; neighbours 1 P at 1.59 Å, 2 W at 2.12–2.15 Å
O ×4 at 0.1117 0.2323 0.9711; neighbours 1 P at 1.53 Å, 1 W at 1.94 Å
O ×4 at 0.1290 0.8920 0.9253; neighbours 1 P at 1.51 Å, 1 W at 2.00 Å
O ×4 at 0.3640 0.8747 0.3089; neighbours 1 P at 1.45 Å
Volume 120.1 Å³ per formula unit, formation energy -497 kcal/mol

---

WP4O12
Space group C2/c (No. 15), 68 atoms in the conventional cell
Cell: a = 11.777 Å, b = 8.288 Å, c = 9.891 Å, β = 118.06 °
P ×8 at 0.4843 0.2378 0.5246; neighbours 4 O at 1.44–1.63 Å
P ×8 at 0.1807 0.5003 0.2007; neighbours 4 O at 1.49–1.57 Å
W ×4 at 0.2500 0.2500 0.0000; neighbours 6 O at 1.98–2.07 Å
O ×8 at 0.5519 0.0950 0.6504; neighbours 2 P at 1.57–1.63 Å
O ×8 at 0.2769 0.9400 0.6399; neighbours 1 P at 1.50 Å, 1 W at 2.02 Å
O ×8 at 0.5636 0.2444 0.4386; neighbours 1 P at 1.53 Å, 1 W at 1.98 Å
O ×8 at 0.2240 0.1022 0.8194; neighbours 1 P at 1.49 Å, 1 W at 2.07 Å
O ×8 at 0.3536 0.8527 0.9118; neighbours 2 P at 1.57–1.60 Å
O ×8 at 0.9583 0.1200 0.0887; neighbours 1 P at 1.44 Å
Volume 213.0 Å³ per formula unit, formation energy -871 kcal/mol

---

WP2O7
Space group P2_1 (No. 4), 20 atoms in the conventional cell
Cell: a = 4.902 Å, b = 8.296 Å, c = 6.986 Å, β = 106.92 °
P ×2 at 0.2334 0.9790 0.1095; neighbours 4 O at 1.49–1.60 Å
P ×2 at 0.6144 0.0536 0.4970; neighbours 4 O at 1.50–1.59 Å
W ×2 at 0.7806 0.7427 0.2711; neighbours 6 O at 1.99–2.05 Å
O ×2 at 0.9866 0.9230 0.1816; neighbours 1 P at 1.51 Å, 1 W at 2.00 Å
O ×2 at 0.8661 0.5814 0.0731; neighbours 1 P at 1.49 Å, 1 W at 2.05 Å
O ×2 at 0.4219 0.8373 0.0884; neighbours 1 P at 1.53 Å, 1 W at 2.01 Å
O ×2 at 0.4211 0.0963 0.2780; neighbours 2 P at 1.59 Å
O ×2 at 0.5653 0.5694 0.3595; neighbours 1 P at 1.52 Å, 1 W at 1.99 Å
O ×2 at 0.7141 0.8824 0.4950; neighbours 1 P at 1.50 Å, 1 W at 2.05 Å
O ×2 at 0.8518 0.1770 0.5362; neighbours 1 P at 1.51 Å, 1 W at 1.99 Å
Volume 135.9 Å³ per formula unit, formation energy -521 kcal/mol

---

W3P4O14
Space group P2_1 (No. 4), 42 atoms in the conventional cell
Cell: a = 7.270 Å, b = 7.445 Å, c = 9.747 Å, β = 107.40 °
P ×2 at 0.1343 0.6973 0.0451; neighbours 4 O at 1.50–1.55 Å
P ×2 at 0.4083 0.0698 0.5511; neighbours 4 O at 1.50–1.62 Å
P ×2 at 0.4487 0.4336 0.0434; neighbours 4 O at 1.50–1.62 Å
P ×2 at 0.8745 0.2989 0.4241; neighbours 4 O at 1.48–1.56 Å
W ×2 at 0.8280 0.6847 0.2251; neighbours 6 O at 2.07–2.25 Å, 1 W at 2.39 Å
W ×2 at 0.7998 0.8607 0.7318; neighbours 6 O at 2.06–2.16 Å
W ×2 at 0.9933 0.4581 0.7549; neighbours 5 O at 2.07–2.51 Å, 1 W at 2.39 Å
O ×2 at 0.7004 0.6227 0.6042; neighbours 1 P at 1.53 Å, 2 W at 2.16–2.51 Å
O ×2 at 0.9996 0.6954 0.8891; neighbours 1 P at 1.54 Å, 2 W at 2.15–2.19 Å
O ×2 at 0.9521 0.0675 0.8654; neighbours 1 P at 1.55 Å, 2 W at 2.10–2.22 Å
O ×2 at 0.8234 0.3740 0.8791; neighbours 1 P at 1.50 Å, 1 W at 2.07 Å
O ×2 at 0.0139 0.7897 0.4160; neighbours 1 P at 1.53 Å, 2 W at 2.07–2.10 Å
O ×2 at 0.9676 0.4400 0.3495; neighbours 1 P at 1.54 Å, 2 W at 2.15–2.25 Å
O ×2 at 0.1427 0.6208 0.6470; neighbours 1 P at 1.48 Å, 1 W at 2.11 Å
O ×2 at 0.3262 0.8743 0.5766; neighbours 2 P at 1.56–1.62 Å
O ×2 at 0.3665 0.1973 0.6575; neighbours 1 P at 1.50 Å, 1 W at 2.07 Å
O ×2 at 0.3803 0.5311 0.4218; neighbours 1 P at 1.51 Å, 1 W at 2.10 Å
O ×2 at 0.3235 0.6157 0.0316; neighbours 2 P at 1.54–1.62 Å
O ×2 at 0.6042 0.8221 0.8438; neighbours 1 P at 1.52 Å, 1 W at 2.06 Å
O ×2 at 0.3945 0.3504 0.8970; neighbours 1 P at 1.50 Å, 1 W at 2.10 Å
O ×2 at 0.3449 0.9961 0.9122; neighbours 1 P at 1.51 Å, 1 W at 2.08 Å
Volume 251.7 Å³ per formula unit, formation energy -939 kcal/mol

---

W4P5O24
Space group Cc (No. 9), 132 atoms in the conventional cell
Cell: a = 17.304 Å, b = 8.309 Å, c = 14.864 Å, β = 119.26 °
P ×4 at 0.5138 0.3246 0.8981; neighbours 4 O at 1.49–1.56 Å
P ×4 at 0.4857 0.3273 0.5995; neighbours 4 O at 1.49–1.57 Å
P ×4 at 0.2461 0.4888 0.0414; neighbours 4 O at 1.51–1.54 Å
P ×4 at 0.5000 0.1018 0.2492; neighbours 4 O at 1.49–1.55 Å
P ×4 at 0.2532 0.9918 0.4595; neighbours 4 O at 1.50–1.54 Å
W ×4 at 0.8419 0.6900 0.6844; neighbours 6 O at 1.68–2.18 Å
W ×4 at 0.6589 0.1848 0.8151; neighbours 6 O at 1.69–2.14 Å
W ×4 at 0.5997 0.6953 0.9866; neighbours 6 O at 1.69–2.07 Å
W ×4 at 0.3974 0.6942 0.5101; neighbours 6 O at 1.69–2.10 Å
O ×4 at 0.5807 0.0041 0.7694; neighbours 1 P at 1.55 Å, 1 W at 1.91 Å
O ×4 at 0.4898 0.2391 0.9713; neighbours 1 P at 1.52 Å, 1 W at 2.02 Å
O ×4 at 0.5103 0.2428 0.5227; neighbours 1 P at 1.57 Å, 1 W at 1.94 Å
O ×4 at 0.5928 0.2481 0.9001; neighbours 1 P at 1.49 Å, 1 W at 2.14 Å
O ×4 at 0.4056 0.2492 0.5936; neighbours 1 P at 1.49 Å, 1 W at 2.18 Å
O ×4 at 0.5671 0.3098 0.7083; neighbours 1 P at 1.55 Å, 1 W at 1.91 Å
O ×4 at 0.4331 0.3225 0.7871; neighbours 1 P at 1.56 Å, 1 W at 1.92 Å
O ×4 at 0.2153 0.3657 0.2535; neighbours 1 W at 1.69 Å
O ×4 at 0.8298 0.8877 0.8936; neighbours 1 W at 1.69 Å
O ×4 at 0.7696 0.8820 0.6243; neighbours 1 P at 1.53 Å, 1 W at 1.95 Å
O ×4 at 0.2317 0.4265 0.4425; neighbours 1 P at 1.54 Å, 1 W at 1.92 Å
O ×4 at 0.1601 0.4050 0.0211; neighbours 1 P at 1.53 Å, 1 W at 1.97 Å
O ×4 at 0.5307 0.5058 0.9233; neighbours 1 P at 1.54 Å, 1 W at 1.92 Å
O ×4 at 0.4758 0.5050 0.5768; neighbours 1 P at 1.51 Å, 1 W at 1.99 Å
O ×4 at 0.3199 0.6325 0.5736; neighbours 1 P at 1.51 Å, 1 W at 2.05 Å
O ×4 at 0.6769 0.6289 0.9287; neighbours 1 P at 1.54 Å, 1 W at 1.99 Å
O ×4 at 0.4758 0.1999 0.1551; neighbours 1 P at 1.49 Å, 1 W at 2.10 Å
O ×4 at 0.5222 0.1982 0.3443; neighbours 1 P at 1.50 Å, 1 W at 2.07 Å
O ×4 at 0.2888 0.8659 0.2487; neighbours 1 W at 1.68 Å
O ×4 at 0.6675 0.3865 0.6031; neighbours 1 W at 1.69 Å
O ×4 at 0.7253 0.3809 0.8746; neighbours 1 P at 1.53 Å, 1 W at 1.94 Å
O ×4 at 0.2666 0.9238 0.0582; neighbours 1 P at 1.54 Å, 1 W at 1.93 Å
O ×4 at 0.3368 0.9122 0.4753; neighbours 1 P at 1.50 Å, 1 W at 2.03 Å
O ×4 at 0.4232 0.0136 0.7306; neighbours 1 P at 1.55 Å, 1 W at 1.91 Å
Volume 466.1 Å³ per formula unit, formation energy -1749 kcal/mol